Relaxed crystal structure (computed, ±3 kJ/mol per atom)

### TlPO6
Space group Pbca (No. 61), 64 atoms in the conventional cell
Cell: a = 8.842 Å, b = 9.598 Å, c = 10.533 Å
Tl ×8 at 0.8939 0.7041 0.6021; neighbours 6 O at 2.10–2.63 Å
P ×8 at 0.5745 0.8648 0.6651; neighbours 4 O at 1.53 Å
O ×8 at 0.9917 0.5120 0.6522; neighbours 1 P at 1.53 Å, 1 Tl at 2.10 Å
O ×8 at 0.7385 0.8687 0.6152; neighbours 1 P at 1.54 Å, 1 Tl at 2.10 Å
O ×8 at 0.9761 0.7624 0.9120; neighbours 1 P at 1.54 Å, 1 Tl at 2.15 Å
O ×8 at 0.6593 0.5694 0.5143; neighbours 1 Tl at 2.61 Å
O ×8 at 0.7666 0.6312 0.8178; neighbours 1 Tl at 2.63 Å
O ×8 at 0.5758 0.8158 0.8035; neighbours 1 P at 1.53 Å, 1 Tl at 2.17 Å
Volume 111.7 Å³ per formula unit, formation energy -538 kJ/mol